# Crystal structures (calculated, ±5 kJ/mol per atom)

### MnP3NO9
Space group Cc (No. 9), 56 atoms in the conventional cell
Cell: a = 11.409 Å, b = 6.607 Å, c = 9.650 Å, β = 91.30 °
Mn ×4 at 0.0001 0.9793 0.0004; neighbours 6 O at 1.90–2.14 Å
P ×4 at 0.6900 0.4231 0.7308; neighbours 4 O at 1.47–1.59 Å
P ×4 at 0.8700 0.7408 0.7651; neighbours 4 O at 1.47–1.59 Å
P ×4 at 0.9393 0.6886 0.2539; neighbours 4 O at 1.48–1.58 Å
N ×4 at 0.1660 0.5035 0.9977
O ×4 at 0.9759 0.2228 0.8893; neighbours 1 P at 1.48 Å, 1 Mn at 1.95 Å
O ×4 at 0.1144 0.8686 0.8464; neighbours 1 P at 1.47 Å, 1 Mn at 2.13 Å
O ×4 at 0.0043 0.2432 0.6303; neighbours 1 P at 1.49 Å, 1 Mn at 1.93 Å
O ×4 at 0.8778 0.1635 0.4062; neighbours 1 P at 1.50 Å, 1 Mn at 1.90 Å
O ×4 at 0.6381 0.4112 0.5870; neighbours 1 P at 1.50 Å, 1 Mn at 1.91 Å
O ×4 at 0.8902 0.1297 0.1447; neighbours 1 P at 1.47 Å, 1 Mn at 2.14 Å
O ×4 at 0.8026 0.2821 0.7292; neighbours 2 P at 1.58 Å
O ×4 at 0.7437 0.6422 0.7556; neighbours 2 P at 1.58 Å
O ×4 at 0.9541 0.4519 0.2633; neighbours 2 P at 1.58–1.59 Å
Volume 181.8 Å³ per formula unit, formation energy -2471 kJ/mol

### Cs2PtF6
Space group Fm-3m (No. 225), 36 atoms in the conventional cell
Cell: a = 8.919 Å
Cs ×8 at 0.2500 0.2500 0.2500; neighbours 12 F at 3.17 Å
Pt ×4 at 0.0000 0.0000 0.5000; neighbours 6 F at 1.93 Å
F ×24 at 0.0000 0.2830 0.0000; neighbours 1 Pt at 1.93 Å, 4 Cs at 3.17 Å
Volume 177.3 Å³ per formula unit, formation energy -2007 kJ/mol

### NaMnAsO4
Space group Pnma (No. 62), 28 atoms in the conventional cell
Cell: a = 10.795 Å, b = 6.353 Å, c = 5.143 Å
Na ×4 at 0.0000 0.0000 0.0000; neighbours 6 O at 2.32–2.46 Å
Mn ×4 at 0.2808 0.7500 0.9943; neighbours 6 O at 2.11–2.32 Å
As ×4 at 0.1041 0.7500 0.4421; neighbours 4 O at 1.67–1.70 Å
O ×8 at 0.3231 0.4560 0.7970; neighbours 1 As at 1.70 Å, 2 Mn at 2.17–2.32 Å, 1 Na at 2.46 Å
O ×4 at 0.6099 0.7500 0.7337; neighbours 1 As at 1.67 Å, 1 Mn at 2.19 Å, 2 Na at 2.32 Å
O ×4 at 0.9576 0.7500 0.3286; neighbours 1 As at 1.69 Å, 1 Mn at 2.11 Å, 2 Na at 2.36 Å
Volume 88.2 Å³ per formula unit, formation energy -1333 kJ/mol

### Mg4Sm23Pt7
Space group P6_3mc (No. 186), 68 atoms in the conventional cell
Cell: a = 9.917 Å, c = 22.321 Å
Sm ×6 at 0.2078 0.4156 0.7209; neighbours 3 Pt at 2.89–3.66 Å, 2 Mg at 3.62 Å, 10 Sm at 3.63–3.78 Å
Sm ×6 at 0.7935 0.5869 0.9464; neighbours 2 Pt at 2.86–2.88 Å, 2 Mg at 3.59 Å, 10 Sm at 3.66–3.77 Å
Sm ×6 at 0.2106 0.4213 0.9924; neighbours 1 Mg at 3.40 Å, 11 Sm at 3.53–3.88 Å, 2 Pt at 3.58 Å
Sm ×6 at 0.8702 0.7403 0.6379; neighbours 4 Pt at 2.87–3.47 Å, 1 Mg at 3.37 Å, 10 Sm at 3.46–3.86 Å
Sm ×6 at 0.4569 0.9138 0.8573; neighbours 2 Mg at 3.38 Å, 2 Pt at 3.54–3.61 Å, 10 Sm at 3.57–3.72 Å
Sm ×2 at 0.0000 0.0000 0.9970; neighbours 3 Pt at 2.89 Å, 3 Mg at 3.50 Å, 9 Sm at 3.62–3.86 Å
Sm ×6 at 0.4603 0.9207 0.5840; neighbours 3 Pt at 2.91–2.95 Å, 11 Sm at 3.70–3.78 Å
Sm ×6 at 0.7974 0.5948 0.7823; neighbours 3 Pt at 2.87–2.90 Å, 9 Sm at 3.46–3.92 Å, 3 Mg at 3.51–3.55 Å
Sm ×2 at 0.6667 0.3333 0.6384; neighbours 3 Pt at 2.90 Å, 12 Sm at 3.50–3.92 Å
Mg ×2 at 0.0000 0.0000 0.7511; neighbours 3 Mg at 3.10 Å, 9 Sm at 3.37–3.63 Å
Mg ×6 at 0.1064 0.2127 0.8631; neighbours 3 Mg at 3.10–3.16 Å, 9 Sm at 3.38–3.62 Å
Pt ×6 at 0.5232 0.0465 0.7070; neighbours 9 Sm at 2.89–3.54 Å
Pt ×2 at 0.6667 0.3333 0.8622; neighbours 9 Sm at 2.87–3.61 Å
Pt ×6 at 0.1431 0.2862 0.5647; neighbours 9 Sm at 2.86–3.66 Å
Volume 950.5 Å³ per formula unit, formation energy -1822 kJ/mol

### Li4Co2MnO7
Space group P1 (No. 1), 28 atoms in the conventional cell
Cell: a = 4.863 Å, b = 5.693 Å, c = 8.493 Å, α = 91.07 °, β = 95.45 °, γ = 106.70 °
Li ×1 at 0.4258 0.3609 0.8500; neighbours 6 O at 2.03–2.15 Å
Li ×1 at 0.7213 0.9303 0.4297; neighbours 6 O at 2.01–2.14 Å
Li ×1 at 0.8512 0.2166 0.7025; neighbours 6 O at 1.92–2.16 Å
Li ×1 at 0.1512 0.7752 0.2962; neighbours 6 O at 2.00–2.22 Å
Li ×1 at 0.2751 0.0792 0.5604; neighbours 6 O at 1.99–2.20 Å
Li ×1 at 0.5588 0.6350 0.1573; neighbours 6 O at 1.96–2.25 Å
Li ×1 at 0.0055 0.4986 0.0042; neighbours 6 O at 2.05–2.13 Å
Li ×1 at 0.1461 0.2921 0.2951; neighbours 6 O at 1.94–2.12 Å
Mn ×1 at 0.9999 0.0003 0.0009; neighbours 6 O at 1.86–1.93 Å
Mn ×1 at 0.5749 0.1490 0.1499; neighbours 6 O at 1.83–1.99 Å
Co ×1 at 0.2858 0.5704 0.5697; neighbours 6 O at 1.89–1.95 Å
Co ×1 at 0.8575 0.7143 0.7125; neighbours 6 O at 1.90–1.92 Å
Co ×1 at 0.4287 0.8565 0.8560; neighbours 6 O at 1.88–1.96 Å
Co ×1 at 0.7148 0.4280 0.4279; neighbours 6 O at 1.91–1.93 Å
O ×1 at 0.2849 0.2938 0.0662; neighbours 2 Mn at 1.87–1.92 Å, 4 Li at 2.03–2.12 Å
O ×1 at 0.5667 0.8718 0.6557; neighbours 3 Co at 1.88–1.94 Å, 3 Li at 2.06–2.20 Å
O ×1 at 0.7162 0.1596 0.9369; neighbours 2 Mn at 1.90–1.99 Å, 1 Co at 1.95 Å, 3 Li at 2.07–2.16 Å
O ×1 at 0.9953 0.7273 0.5097; neighbours 3 Co at 1.90–1.92 Å, 3 Li at 2.02–2.08 Å
O ×1 at 0.1388 0.0137 0.7948; neighbours 2 Co at 1.91 Å, 1 Mn at 1.93 Å, 3 Li at 2.08–2.16 Å
O ×1 at 0.4376 0.6002 0.3717; neighbours 2 Co at 1.89–1.91 Å, 4 Li at 1.96–2.01 Å
O ×1 at 0.8310 0.4454 0.2158; neighbours 1 Mn at 1.83 Å, 1 Co at 1.93 Å, 4 Li at 1.97–2.12 Å
O ×1 at 0.5789 0.4171 0.6334; neighbours 3 Co at 1.90–1.92 Å, 3 Li at 2.04–2.10 Å
O ×1 at 0.8469 0.9709 0.1951; neighbours 2 Mn at 1.86–1.90 Å, 4 Li at 2.02–2.22 Å
O ×1 at 0.0010 0.2721 0.5013; neighbours 2 Co at 1.90–1.92 Å, 4 Li at 1.92–2.07 Å
O ×1 at 0.2841 0.8405 0.0639; neighbours 2 Mn at 1.90–1.99 Å, 1 Co at 1.96 Å, 3 Li at 2.05–2.14 Å
O ×1 at 0.4514 0.1185 0.3468; neighbours 1 Mn at 1.83 Å, 1 Co at 1.93 Å, 4 Li at 2.01–2.08 Å
O ×1 at 0.7204 0.7005 0.9178; neighbours 2 Co at 1.92 Å, 1 Mn at 1.92 Å, 3 Li at 2.08–2.25 Å
O ×1 at 0.1501 0.5621 0.7784; neighbours 3 Co at 1.89–1.95 Å, 3 Li at 2.06–2.13 Å
Volume 112.0 Å³ per formula unit, formation energy -2610 kJ/mol

### Ni4P2O9
Space group P2_1/c (No. 14), 60 atoms in the conventional cell
Cell: a = 6.407 Å, b = 10.965 Å, c = 9.133 Å, β = 106.10 °
Ni ×4 at 0.4267 0.4045 0.6104; neighbours 4 O at 1.89–2.12 Å
Ni ×4 at 0.2737 0.6223 0.7526; neighbours 6 O at 1.99–2.12 Å
Ni ×4 at 0.3158 0.4011 0.9604; neighbours 6 O at 2.00–2.14 Å
Ni ×4 at 0.0507 0.8682 0.8201; neighbours 6 O at 1.97–2.21 Å
P ×4 at 0.2118 0.8293 0.5794; neighbours 4 O at 1.52–1.56 Å
P ×4 at 0.2517 0.1332 0.8112; neighbours 4 O at 1.52–1.56 Å
O ×4 at 0.3895 0.1129 0.7002; neighbours 1 P at 1.53 Å, 2 Ni at 2.08–2.11 Å
O ×4 at 0.3411 0.8117 0.7506; neighbours 1 P at 1.56 Å, 3 Ni at 1.95–2.21 Å
O ×4 at 0.3607 0.2204 0.9432; neighbours 1 P at 1.55 Å, 2 Ni at 2.01 Å
O ×4 at 0.2414 0.4421 0.7332; neighbours 4 Ni at 1.89–2.05 Å
O ×4 at 0.3415 0.5948 0.9909; neighbours 1 P at 1.55 Å, 3 Ni at 2.12–2.14 Å
O ×4 at 0.1753 0.6958 0.5287; neighbours 1 P at 1.53 Å, 2 Ni at 1.98–2.12 Å
O ×4 at 0.2524 0.0128 0.9021; neighbours 1 P at 1.56 Å, 2 Ni at 2.05–2.12 Å
O ×4 at 0.0090 0.8971 0.5878; neighbours 1 P at 1.52 Å, 2 Ni at 2.00–2.09 Å
O ×4 at 0.0255 0.1784 0.7288; neighbours 1 P at 1.52 Å, 2 Ni at 2.06–2.16 Å
Volume 154.1 Å³ per formula unit, formation energy -2746 kJ/mol

### FeGaGe
Space group Fddd (No. 70), 48 atoms in the conventional cell, origin choice 2
Cell: a = 5.020 Å, b = 8.603 Å, c = 15.893 Å
Ga ×16 at 0.3750 0.8750 0.4604; neighbours 4 Fe at 2.56–2.60 Å, 3 Ga at 2.71–2.79 Å, 2 Ge at 3.00 Å
Fe ×16 at 0.3750 0.8750 0.7465; neighbours 4 Ge at 2.42–2.47 Å, 2 Fe at 2.49 Å, 4 Ga at 2.56–2.60 Å
Ge ×16 at 0.3750 0.7129 0.8750; neighbours 4 Fe at 2.42–2.47 Å, 1 Ge at 2.79 Å, 2 Ga at 3.00 Å
Volume 42.9 Å³ per formula unit, formation energy -24 kJ/mol

### Mg14YTi
Space group P-6m2 (No. 187), 16 atoms in the conventional cell
Cell: a = 6.466 Å, c = 10.156 Å
Y ×1 at 0.6667 0.3333 0.0000; neighbours 12 Mg at 3.21–3.23 Å
Mg ×3 at 0.6777 0.8389 0.0000; neighbours 10 Mg at 3.13–3.34 Å, 2 Y at 3.23 Å
Mg ×3 at 0.6649 0.8324 0.5000; neighbours 10 Mg at 3.09–3.25 Å, 2 Ti at 3.23 Å
Mg ×6 at 0.8310 0.1690 0.2593; neighbours 1 Ti at 3.06 Å, 10 Mg at 3.09–3.28 Å, 1 Y at 3.21 Å
Mg ×2 at 0.3333 0.6667 0.2426; neighbours 12 Mg at 3.13–3.24 Å
Ti ×1 at 0.6667 0.3333 0.5000; neighbours 12 Mg at 3.06–3.23 Å
Volume 367.7 Å³ per formula unit, formation energy 77 kJ/mol